# Polymorphs of Pb2GeS4 (calculated, machine-learned potential, ±7 meV/atom)

a) I-42d, 174.2 Å³ per formula unit, relative energy 7 meV/atom; a = 13.978 Å, c = 14.269 Å
   Ge: 4 S at 2.20–2.24 Å
   Pb: 6 to 8 S at 2.81–3.57 Å
   S: 1 Ge at 2.20–2.24 Å, 3 to 4 Pb at 2.81–3.57 Å
b) P2_1/c, 176.1 Å³ per formula unit, relative energy 0 meV/atom; a = 7.983 Å, b = 8.978 Å, c = 10.758 Å, β = 114.0 °
   Ge: 4 S at 2.19–2.22 Å
   Pb: 6 to 7 S at 2.77–3.39 Å
   S: 1 Ge at 2.19–2.22 Å, 3 to 4 Pb at 2.77–3.39 Å


# Polymorphs of Pb2MnWO6

A) Pnma, 135.2 Å³ per formula unit, relative energy 0 meV/atom; a = 11.686 Å, b = 7.958 Å, c = 5.817 Å
   Mn (0.385, 0.750, 0.741): 6 O at 2.11–2.42 Å
   Pb (0.349, 0.493, 0.207): 8 O at 2.35–3.07 Å
   W (0.385, 0.250, 0.749): 6 O at 1.80–2.20 Å
   O (0.494, 0.250, 0.981): 1 W at 1.86 Å, 1 Mn at 2.15 Å, 4 Pb at 2.89–2.96 Å
   O (0.246, 0.250, 0.563): 1 W at 1.94 Å, 1 Mn at 2.42 Å, 4 Pb at 2.48–3.07 Å
   O (0.518, 0.750, 0.490): 1 W at 1.80 Å, 1 Mn at 2.13 Å, 2 Pb at 3.04 Å
   O (0.641, 0.513, 0.213): 1 W at 1.92 Å, 1 Mn at 2.13 Å, 2 Pb at 2.45–2.48 Å
   O (0.232, 0.750, 0.545): 1 Mn at 2.11 Å, 1 W at 2.20 Å, 2 Pb at 2.35 Å

B) R3, 132.2 Å³ per formula unit, relative energy 10 meV/atom; a = 5.737 Å, c = 13.918 Å
   Mn (0.333, 0.667, 0.157): 6 O at 2.09–2.27 Å
   Pb (0.333, 0.667, 0.891): 6 O at 2.43–2.66 Å
   Pb (0.333, 0.667, 0.401): 6 O at 2.54–2.61 Å
   W (0.333, 0.667, 0.663): 6 O at 1.87–2.00 Å
   O (0.552, 0.014, 0.261): 1 W at 1.87 Å, 1 Mn at 2.27 Å, 2 Pb at 2.61–2.66 Å
   O (0.211, 0.912, 0.089): 1 W at 2.00 Å, 1 Mn at 2.09 Å, 2 Pb at 2.43–2.54 Å


# Polymorphs of Pb2SbS2I3

1) P2_1/c, 248.0 Å³ per formula unit, energy above the lowest 0 meV/atom; a = 7.357 Å, b = 16.439 Å, c = 8.582 Å, β = 107.1 °
   Sb (0.293, 0.979, 0.322): 3 S at 2.47–2.53 Å
   Pb (0.766, 0.473, 0.695): 3 S at 2.76–2.97 Å, 5 I at 3.33–3.70 Å
   Pb (0.617, 0.735, 0.667): 2 S at 2.84–3.16 Å, 6 I at 3.09–3.86 Å
   S (0.542, 0.424, 0.368): 1 Sb at 2.48 Å, 3 Pb at 2.76–2.92 Å
   S (0.462, 0.914, 0.594): 2 Sb at 2.47–2.53 Å, 2 Pb at 2.97–3.16 Å
   I (0.872, 0.880, 0.970): 4 Pb at 3.33–3.70 Å
   I (0.097, 0.377, 0.031): 4 Pb at 3.34–3.86 Å
   I (0.297, 0.742, 0.329): 3 Pb at 3.09–3.56 Å
2) Cmc2_1, 246.2 Å³ per formula unit, energy above the lowest 19 meV/atom; a = 4.221 Å, b = 14.192 Å, c = 16.441 Å
   Sb (0.000, 0.355, 0.015): 3 S at 2.42–2.62 Å, 2 I at 3.32 Å
   Pb (0.500, 0.196, 0.246): 2 S at 2.95–2.98 Å, 6 I at 3.10–3.63 Å
   Pb (0.500, 0.119, 0.974): 3 S at 2.78–2.81 Å, 5 I at 3.36–3.72 Å
   S (0.000, 0.231, 0.915): 1 Sb at 2.42 Å, 3 Pb at 2.81–2.95 Å
   S (0.500, 0.274, 0.078): 2 Sb at 2.62 Å, 2 Pb at 2.78–2.98 Å
   I (0.000, 0.357, 0.248): 3 Pb at 3.10–3.72 Å
   I (0.000, 0.061, 0.124): 4 Pb at 3.36–3.49 Å
   I (0.500, 0.444, 0.879): 2 Sb at 3.32 Å, 4 Pb at 3.62 Å


# Polymorphs of Pb2TmSbO6 (±6 kJ/mol)

a) C2/c, 140.1 Å³ per formula unit, energy above the lowest 0.0 kJ/mol; a = 10.118 Å, b = 5.787 Å, c = 10.091 Å, β = 108.5 °
   Tm (0.500, 0.247, 0.250): 6 O at 2.18–2.25 Å
   Sb (0.750, 0.250, 0.000): 6 O at 1.98 Å
   Pb (0.632, 0.715, 0.128): 7 O at 2.42–3.06 Å
   O (0.843, 0.483, 0.616): 1 Sb at 1.99 Å, 1 Tm at 2.18 Å, 3 Pb at 2.46–3.06 Å
   O (0.648, 0.464, 0.850): 1 Sb at 1.98 Å, 1 Tm at 2.25 Å, 2 Pb at 2.42–2.85 Å
   O (0.601, 0.296, 0.086): 1 Sb at 1.99 Å, 1 Tm at 2.22 Å, 2 Pb at 2.47–2.65 Å

b) R-3, 139.6 Å³ per formula unit, energy above the lowest 9.2 kJ/mol; a = 5.892 Å, c = 13.937 Å
   Tm (0.667, 0.333, 0.333): 6 O at 2.21 Å
   Sb (0.000, 0.000, 0.500): 6 O at 1.98 Å
   Pb (0.000, 0.000, 0.264): 6 O at 2.58–2.64 Å
   O (0.088, 0.303, 0.585): 1 Sb at 1.98 Å, 1 Tm at 2.21 Å, 2 Pb at 2.58–2.64 Å

c) C2/m, 139.1 Å³ per formula unit, energy above the lowest 9.6 kJ/mol; a = 9.943 Å, b = 5.793 Å, c = 5.897 Å, β = 125.0 °
   Tm (0.000, 0.000, 0.000): 6 O at 2.19–2.22 Å
   Sb (0.000, 0.500, 0.500): 6 O at 1.97–1.99 Å
   Pb (0.245, 0.000, 0.724): 7 O at 2.55–2.95 Å
   O (0.734, 0.000, 0.807): 1 Sb at 1.97 Å, 1 Tm at 2.19 Å, 3 Pb at 2.66–2.95 Å
   O (0.953, 0.259, 0.686): 1 Sb at 1.99 Å, 1 Tm at 2.22 Å, 2 Pb at 2.55–2.61 Å